Relaxed crystal structures (computed, ±1.2 kcal/mol per atom)

### Sr11Ga4Sn3
Space group Fm-3m (No. 225), 144 atoms in the conventional cell
Cell: a = 17.096 Å
Sr ×32 at 0.1304 0.1304 0.3696; neighbours 3 Ga at 3.37 Å, 3 Sn at 3.49 Å, 10 Sr at 3.86–4.46 Å
Sr ×48 at 0.1676 0.3324 0.5000; neighbours 2 Ga at 3.37 Å, 2 Sn at 3.48 Å, 10 Sr at 3.99–4.16 Å
Sr ×4 at 0.0000 0.0000 0.0000; neighbours 12 Sr at 4.05 Å
Sr ×4 at 0.5000 0.5000 0.5000; neighbours 6 Sn at 3.72 Å, 8 Sr at 3.86 Å
Ga ×32 at 0.3064 0.1936 0.3064; neighbours 3 Ga at 2.73 Å, 6 Sr at 3.37 Å
Sn ×24 at 0.0000 0.2827 0.0000; neighbours 9 Sr at 3.48–3.72 Å
Volume 624.5 Å³ per formula unit, formation energy -231 kcal/mol
Same arrangement of atoms: Sr11Al4Sn3, Sr11Al4In3

### Sr4GaSn3
Space group Pmm2 (No. 25), 8 atoms in the conventional cell
Cell: a = 4.481 Å, b = 4.952 Å, c = 11.918 Å
Sr ×1 at 0.0000 0.5000 0.3578; neighbours 1 Ga at 3.37 Å, 6 Sn at 3.42–3.60 Å, 8 Sr at 4.03–4.48 Å
Sr ×1 at 0.0000 0.0000 0.8658; neighbours 5 Sn at 3.42 Å, 2 Ga at 3.51 Å, 8 Sr at 3.91–4.48 Å
Sr ×1 at 0.5000 0.0000 0.1348; neighbours 4 Ga at 3.42 Å, 3 Sn at 3.42–3.48 Å, 8 Sr at 3.91–4.48 Å
Sr ×1 at 0.5000 0.5000 0.6390; neighbours 7 Sn at 3.42–3.59 Å, 8 Sr at 4.03–4.48 Å
Ga ×1 at 0.0000 0.5000 0.0747; neighbours 2 Sn at 2.83 Å, 7 Sr at 3.37–3.51 Å
Sn ×1 at 0.0000 0.0000 0.5775; neighbours 2 Sn at 2.91 Å, 7 Sr at 3.42–3.60 Å
Sn ×1 at 0.5000 0.0000 0.4214; neighbours 2 Sn at 2.91 Å, 7 Sr at 3.42–3.59 Å
Sn ×1 at 0.5000 0.5000 0.9290; neighbours 2 Ga at 2.83 Å, 7 Sr at 3.42–3.48 Å
Volume 264.5 Å³ per formula unit, formation energy -132 kcal/mol

### Ta5Ga2Sn
Space group Fmmm (No. 69), 64 atoms in the conventional cell
Cell: a = 5.147 Å, b = 14.535 Å, c = 14.756 Å
Ta ×16 at 0.0000 0.3951 0.3292; neighbours 3 Ga at 2.67–2.73 Å, 3 Sn at 2.81–2.99 Å, 9 Ta at 2.99–3.55 Å
Ta ×16 at 0.5000 0.6816 0.6007; neighbours 5 Ga at 2.68–2.98 Å, 1 Sn at 2.83 Å, 9 Ta at 2.97–3.55 Å
Ta ×8 at 0.2459 0.5000 0.5000; neighbours 10 Ta at 2.53–3.30 Å, 2 Ga at 2.71 Å, 2 Sn at 2.82 Å
Ga ×8 at 0.2500 0.7500 0.7500; neighbours 2 Ga at 2.57 Å, 8 Ta at 2.73 Å
Ga ×8 at 0.0000 0.6648 0.5000; neighbours 10 Ta at 2.67–2.98 Å
Sn ×8 at 0.5000 0.5000 0.3308; neighbours 10 Ta at 2.81–2.99 Å
Volume 138.0 Å³ per formula unit, formation energy -55 kcal/mol

### V2GaSn2
Space group Cmce (No. 64), 40 atoms in the conventional cell
Cell: a = 5.603 Å, b = 18.686 Å, c = 6.699 Å
V ×8 at 0.5000 0.9251 0.9684; neighbours 4 Ga at 2.58–2.67 Å, 4 Sn at 2.71–2.90 Å, 3 V at 2.83 Å
V ×8 at 0.7500 0.8398 0.2500; neighbours 1 Ga at 2.65 Å, 6 Sn at 2.75–2.85 Å, 4 V at 2.80–2.84 Å
Ga ×8 at 0.7500 0.9817 0.2500; neighbours 5 V at 2.58–2.67 Å, 2 Ga at 2.80 Å, 4 Sn at 3.03–3.12 Å
Sn ×8 at 0.5000 0.7781 0.9218; neighbours 5 V at 2.77–2.85 Å, 4 Sn at 3.11–3.28 Å
Sn ×8 at 0.0000 0.6112 0.4240; neighbours 5 V at 2.71–2.90 Å, 4 Ga at 3.03–3.12 Å, 2 Sn at 3.11–3.28 Å
Volume 87.7 Å³ per formula unit, formation energy -24 kcal/mol

* * *

Crystal structures of Na3GaSnSiP2O12 (±3 kcal/mol)

1) Cc, 244.7 Å³ per formula unit, energy above the lowest 0.0 kcal/mol
   Na: 6 to 8 O at 2.29–3.02 Å
   Ga: 5 O at 1.79–2.03 Å
   Si: 4 O at 1.60–1.63 Å
   Sn: 6 O at 1.96–2.09 Å
   P: 4 O at 1.51–1.56 Å
   O: 0 to 1 Si at 1.60–1.63 Å, 0 to 1 Ga at 1.79–2.03 Å, 1 to 3 Na at 2.29–3.02 Å, 0 to 1 P at 1.51–1.56 Å, 0 to 1 Sn at 1.96–2.09 Å
2) Cc, 239.4 Å³ per formula unit, energy above the lowest 0.4 kcal/mol
   Na: 6 to 8 O at 2.28–2.96 Å
   Ga: 6 O at 1.88–2.19 Å
   Si: 4 O at 1.60–1.66 Å
   Sn: 6 O at 1.95–2.11 Å
   P: 4 O at 1.50–1.56 Å
   O: 0 to 1 P at 1.50–1.56 Å, 0 to 1 Ga at 1.88–2.19 Å, 0 to 3 Na at 2.28–2.96 Å, 0 to 1 Si at 1.60–1.66 Å, 0 to 1 Sn at 1.95–2.11 Å

* * *

Crystal structures of Ga2Sn3N4 (±1.4 kcal/mol)

1) C2/c, 153.8 Å³ per formula unit, energy above the lowest 0.0 kcal/mol; a = 13.063 Å, b = 8.796 Å, c = 5.529 Å, β = 104.5 °
   Ga: 4 N at 1.89–2.05 Å
   Sn: 2 to 3 N at 2.15–2.21 Å
   N: 2 Ga at 1.89–2.05 Å, 2 Sn at 2.15–2.21 Å

2) P2_1/c, 152.8 Å³ per formula unit, energy above the lowest 34.7 kcal/mol; a = 6.740 Å, b = 10.476 Å, c = 9.232 Å, β = 110.3 °
   Ga: 4 N at 1.88–2.04 Å
   Sn: 2 to 3 N at 2.06–2.29 Å
   N: 2 Ga at 1.88–2.04 Å, 1 to 2 Sn at 2.06–2.29 Å